## Reaction energies between solids at 0 K (computed)

Zr3N4 + Mg3N2 ⟶ 3 MgZrN2   -2.16 ± 0.4 eV
WO3 + 2 Rb2O ⟶ Rb4WO5   -5.25 ± 0.17 eV
5 Cr2S3 + Rb2S ⟶ 2 RbCr5S8   -2.51 ± 0.6 eV
3 Li2O + TeO3 ⟶ Li6TeO6   -3.94 ± 0.4 eV
2 SbF5 + MnF2 ⟶ MnSb2F12   -1.20 ± 0.11 eV
3 RbCl + EuCl3 ⟶ Rb3EuCl6   -0.51 ± 0.07 eV

---

Co2S3 + NiS = Co2NiS4   −0.26 ± 0.16 eV
SiO2 + 2 HgO = Hg2SiO4   0.11 ± 0.12 eV
3 NaBr + SmBr3 = Na3SmBr6   0.20 ± 0.07 eV
4 CsF + 3 ZnF2 = Cs4Zn3F10   −1.66 ± 0.12 eV

---

Tl2Te + Gd2Te3 → 2 GdTlTe2   -0.42 ± 0.2 eV
K2Te + ZnTe → K2ZnTe2   -0.40 ± 0.15 eV
VF5 + 2 LiF → Li2VF7   0.19 ± 0.07 eV